Crystal structure (calculated, from a machine-learned potential, ±3 kJ/mol per atom)

MgBO3
Space group P2_1/c (No. 14), 40 atoms in the conventional cell
Cell: a = 3.132 Å, b = 10.182 Å, c = 12.357 Å, β = 94.22 °
Mg ×4 at 0.7700 0.6309 0.9899
Mg ×4 at 0.2774 0.9242 0.0936
B ×4 at 0.2668 0.6751 0.3552
B ×4 at 0.4024 0.5493 0.1869
O ×4 at 0.2274 0.5680 0.4214
O ×4 at 0.2491 0.8008 0.3944
O ×4 at 0.3360 0.6606 0.2472
O ×4 at 0.3533 0.9527 0.2602
O ×4 at 0.2807 0.5474 0.0805
O ×4 at 0.7758 0.7994 0.0773
Volume 49.1 Å³ per formula unit, formation energy −1146 kJ/mol